Crystal structures (computed, ±5 kJ/mol per atom)

### PuVO3
Space group Pnma (No. 62), 20 atoms in the conventional cell
Cell: a = 5.630 Å, b = 7.674 Å, c = 5.399 Å
Pu ×4; neighbours 9 O at 2.33–3.15 Å
V ×4; neighbours 6 O at 1.98–2.04 Å
O ×8; neighbours 2 V at 2.00–2.04 Å, 3 Pu at 2.35–2.67 Å
O ×4; neighbours 2 V at 1.98 Å, 3 Pu at 2.33–3.15 Å
Volume 58.3 Å³ per formula unit, formation energy -1494 kJ/mol

### RbRuH18N6Cl4O8
Space group R-3 (No. 148), 114 atoms in the conventional cell
Cell: a = 7.086 Å, c = 27.088 Å
Rb ×3; neighbours 6 O at 2.93 Å, 8 Cl at 3.34–4.12 Å
H ×18; neighbours 1 N at 1.02 Å
H ×18; neighbours 1 N at 1.02 Å
H ×18; neighbours 1 N at 1.02 Å
Ru ×3; neighbours 6 N at 2.10 Å
N ×18; neighbours 3 H at 1.02 Å, 1 Ru at 2.10 Å
Cl ×6; neighbours 4 O at 1.44 Å, 3 Rb at 4.12 Å
Cl ×6; neighbours 1 Rb at 3.34 Å
O ×18; neighbours 1 Cl at 1.44 Å, 1 Rb at 2.93 Å
O ×6; neighbours 1 Cl at 1.44 Å
Volume 392.6 Å³ per formula unit, formation energy -1792 kJ/mol

### BNCl4
Space group P1 (No. 1), 18 atoms in the conventional cell
Cell: a = 6.912 Å, b = 7.070 Å, c = 9.575 Å, α = 88.67 °, β = 88.15 °, γ = 73.40 °
B ×1; neighbours 1 N at 1.26 Å, 1 Cl at 1.67 Å
B ×1; neighbours 2 N at 1.39–1.47 Å, 1 Cl at 1.76 Å
B ×1; neighbours 1 N at 1.46 Å, 2 Cl at 1.73 Å
N ×1; neighbours 1 B at 1.46 Å, 1 Cl at 1.64 Å
N ×1; neighbours 2 B at 1.26–1.39 Å
N ×1; neighbours 1 B at 1.47 Å, 1 Cl at 1.65 Å
Cl ×1; neighbours 1 Cl at 1.99 Å
Cl ×1; neighbours 1 B at 1.67 Å
Cl ×1; neighbours 1 N at 1.64 Å
Cl ×1; neighbours 1 B at 1.76 Å
Cl ×1; neighbours 1 Cl at 1.99 Å
Cl ×1; neighbours 1 B at 1.74 Å
Cl ×1; neighbours 1 B at 1.73 Å
Cl ×1; neighbours 1 Cl at 1.99 Å
Cl ×1; neighbours 1 Cl at 2.01 Å
Cl ×1; neighbours 1 Cl at 2.01 Å
Cl ×1; neighbours 1 N at 1.65 Å
Cl ×1; neighbours 1 Cl at 1.99 Å
Volume 149.4 Å³ per formula unit, formation energy -121 kJ/mol